## Crystal structure (calculated, ±0.7 kcal/mol per atom)

Sr3YB3O9
Space group R-3 (No. 148), 96 atoms in the conventional cell
Cell: a = 12.311 Å, c = 9.332 Å
Sr ×18 at 0.0904 0.2917 0.6460; neighbours 9 O at 2.46–3.10 Å
Y ×3 at 0.0000 0.0000 0.5000; neighbours 6 O at 2.21 Å
Y ×3 at 0.6667 0.3333 0.3333; neighbours 6 O at 2.28 Å
B ×18 at 0.8551 0.0567 0.7619; neighbours 3 O at 1.36–1.39 Å
O ×18 at 0.3392 0.4069 0.4748; neighbours 1 B at 1.36 Å, 4 Sr at 2.46–3.10 Å
O ×18 at 0.1184 0.9415 0.3826; neighbours 1 B at 1.39 Å, 1 Y at 2.21 Å, 3 Sr at 2.75–2.83 Å
O ×18 at 0.7116 0.2121 0.4784; neighbours 1 B at 1.39 Å, 1 Y at 2.28 Å, 2 Sr at 2.52–2.74 Å
Volume 204.1 Å³ per formula unit, formation energy -1216 kcal/mol
Same arrangement of atoms: Sr3ScB3O9


## Crystal structures (±5 kJ/mol per atom)

Na3Sn2Nb2Si3P3O24
Space group P1 (No. 1), 111 atoms in the conventional cell
Cell: a = 8.725 Å, b = 8.744 Å, c = 22.132 Å, α = 90.03 °, β = 90.06 °, γ = 119.77 °
Na: neighbours 6 to 8 O at 2.30–3.04 Å
Nb: neighbours 6 O at 1.88–2.08 Å
Si: neighbours 4 O at 1.58–1.66 Å
Sn: neighbours 6 O at 1.94–2.13 Å
P: neighbours 4 O at 1.51–1.54 Å
O: neighbours 0 to 1 P at 1.51–1.54 Å, 0 to 1 Nb at 1.88–2.08 Å, 0 to 1 Si at 1.58–1.66 Å, 0 to 2 Na at 2.30–3.04 Å, 0 to 1 Sn at 1.94–2.13 Å
Volume 488.5 Å³ per formula unit, formation energy -9470 kJ/mol

---

Ti2Pd3
Space group Cmcm (No. 63), 20 atoms in the conventional cell
Cell: a = 14.198 Å, b = 4.659 Å, c = 4.587 Å
Ti ×8 at 0.6078 0.7288 0.7500
Pd ×8 at 0.8044 0.2820 0.2500
Pd ×4 at 0.5000 0.2096 0.7500
Volume 75.9 Å³ per formula unit, formation energy -305 kJ/mol

---

LuPd2Si
Space group Pnma (No. 62), 16 atoms in the conventional cell
Cell: a = 7.155 Å, b = 6.891 Å, c = 5.384 Å
Lu ×4 at 0.9720 0.7500 0.3605
Si ×4 at 0.6209 0.7500 0.6398
Pd ×8 at 0.8206 0.5514 0.9069
Volume 66.4 Å³ per formula unit, formation energy -392 kJ/mol

---

TmAu2
Space group I4/mmm (No. 139), 6 atoms in the conventional cell
Cell: a = 3.631 Å, c = 8.876 Å
Tm ×2 at 0.5000 0.5000 0.5000
Au ×4 at 0.5000 0.5000 0.1662
Volume 58.5 Å³ per formula unit, formation energy -248 kJ/mol
Same arrangement of atoms: DyAg2, GdAg2, GdAu2, ErAg2